## Relaxed crystal structure (calculated, ±0.03 eV per atom)

Na2Ta2Nb2Si5SO24
Space group P1 (No. 1), 108 atoms in the conventional cell
Cell: a = 8.762 Å, b = 8.770 Å, c = 22.217 Å, α = 89.70 °, β = 89.82 °, γ = 60.21 °
Na: neighbours 6 O at 2.34–2.68 Å
Ta: neighbours 6 O at 1.85–2.24 Å
Nb: neighbours 6 O at 1.83–2.28 Å
Si: neighbours 4 O at 1.59–1.66 Å
S: neighbours 4 O at 1.45–1.50 Å
O: neighbours 0 to 1 S at 1.45–1.50 Å, 0 to 1 Ta at 1.85–2.24 Å, 0 to 1 Si at 1.59–1.66 Å, 0 to 1 Nb at 1.83–2.28 Å, 0 to 1 Na at 2.34–2.68 Å
Volume 493.8 Å³ per formula unit, formation energy -101.84 eV per formula unit